# Crystal structure (calculated, from a machine-learned potential, ±0.05 eV/atom)

DyPd2Ga
Space group Pnma (No. 62), 16 atoms in the conventional cell
Cell: a = 7.231 Å, b = 7.053 Å, c = 5.576 Å
Dy ×4 at 0.9713 0.7500 0.8555; neighbours 5 Ga at 2.97–3.77 Å, 10 Pd at 2.99–3.58 Å, 4 Dy at 3.80–3.90 Å
Ga ×4 at 0.6157 0.7500 0.1434; neighbours 6 Pd at 2.51–2.60 Å, 5 Dy at 2.97–3.77 Å
Pd ×8 at 0.8164 0.5510 0.4110; neighbours 3 Ga at 2.51–2.60 Å, 4 Pd at 2.81–3.04 Å, 5 Dy at 2.99–3.58 Å
Volume 71.1 Å³ per formula unit, formation energy -0.961 eV/atom